Relaxed crystal structures (computed, ±3 kJ/mol per atom)

Sr2Cu2CrO7
Space group Cm (No. 8), 48 atoms in the conventional cell
Cell: a = 7.417 Å, b = 24.077 Å, c = 5.172 Å, β = 134.16 °
Sr ×4 at 0.2593 0.3901 0.0307; neighbours 9 O at 2.40–3.20 Å
Sr ×4 at 0.7415 0.6098 0.0113; neighbours 9 O at 2.40–3.18 Å
Cr ×2 at 0.8225 0.5000 0.5281; neighbours 4 O at 1.70–1.85 Å
Cr ×2 at 0.1768 0.5000 0.3812; neighbours 4 O at 1.66–1.80 Å
Cu ×4 at 0.2475 0.3112 0.5190; neighbours 4 O at 1.89 Å
Cu ×4 at 0.7527 0.6885 0.5237; neighbours 4 O at 1.89 Å
O ×2 at 0.1340 0.5000 0.9935; neighbours 2 Cr at 1.80–1.84 Å, 2 Sr at 2.77 Å
O ×2 at 0.8717 0.5000 0.2239; neighbours 2 Cr at 1.79–1.85 Å, 2 Sr at 2.77 Å
O ×4 at 0.4992 0.3247 0.5204; neighbours 2 Cu at 1.89 Å, 2 Sr at 2.40 Å
O ×4 at 0.5004 0.6750 0.0209; neighbours 2 Cu at 1.89 Å, 2 Sr at 2.41 Å
O ×4 at 0.0004 0.3286 0.5214; neighbours 2 Cu at 1.89 Å, 2 Sr at 2.40 Å
O ×4 at 0.0004 0.6718 0.0220; neighbours 2 Cu at 1.89 Å, 2 Sr at 2.40 Å
O ×4 at 0.6980 0.4376 0.4876; neighbours 1 Cr at 1.70 Å, 4 Sr at 2.60–3.20 Å
O ×4 at 0.2982 0.5612 0.5829; neighbours 1 Cr at 1.66 Å, 4 Sr at 2.63–3.18 Å
Volume 165.6 Å³ per formula unit, formation energy -1956 kJ/mol

Sr2Cu2YCrO7
Space group Cm (No. 8), 52 atoms in the conventional cell
Cell: a = 7.673 Å, b = 22.724 Å, c = 5.418 Å, β = 134.42 °
Sr ×4 at 0.7669 0.6032 0.0301; neighbours 9 O at 2.55–3.09 Å
Sr ×4 at 0.2354 0.3963 0.9971; neighbours 9 O at 2.49–3.17 Å
Y ×4 at 0.7509 0.2501 0.0156; neighbours 8 O at 2.37–2.44 Å
Cr ×2 at 0.3219 0.5000 0.5320; neighbours 4 O at 1.81–2.00 Å
Cr ×2 at 0.6716 0.5000 0.3923; neighbours 4 O at 1.76–1.82 Å
Cu ×4 at 0.7496 0.6831 0.5147; neighbours 4 O at 1.91–1.94 Å
Cu ×4 at 0.2521 0.3185 0.5168; neighbours 5 O at 1.92–2.45 Å
O ×2 at 0.6346 0.5000 0.0236; neighbours 2 Cr at 1.81–1.98 Å, 2 Sr at 2.55 Å
O ×2 at 0.3605 0.5000 0.2040; neighbours 2 Cr at 1.82–2.00 Å, 2 Sr at 2.49 Å
O ×4 at 0.9974 0.6871 0.5099; neighbours 2 Cu at 1.92 Å, 2 Y at 2.39–2.43 Å, 2 Sr at 2.66 Å
O ×4 at 0.0031 0.3121 0.0150; neighbours 2 Cu at 1.94 Å, 2 Y at 2.37–2.40 Å, 2 Sr at 2.66–2.68 Å
O ×4 at 0.5037 0.6856 0.5208; neighbours 2 Cu at 1.91 Å, 2 Y at 2.41–2.44 Å, 2 Sr at 2.72–2.75 Å
O ×4 at 0.4992 0.3154 0.0168; neighbours 2 Cu at 1.93 Å, 2 Y at 2.41–2.44 Å, 2 Sr at 2.68–2.73 Å
O ×4 at 0.2164 0.5739 0.4880; neighbours 1 Cr at 1.81 Å, 1 Cu at 2.45 Å, 4 Sr at 2.55–3.09 Å
O ×4 at 0.7934 0.4310 0.5924; neighbours 1 Cr at 1.76 Å, 4 Sr at 2.55–3.17 Å
Volume 168.7 Å³ per formula unit, formation energy -2994 kJ/mol

CuCrW2O8
Space group C2/c (No. 15), 48 atoms in the conventional cell
Cell: a = 9.243 Å, b = 11.383 Å, c = 4.901 Å, β = 90.21 °
Cr ×4 at 0.5000 0.6741 0.2500; neighbours 6 O at 1.96–1.99 Å
Cu ×4 at 0.5000 0.1515 0.2500; neighbours 6 O at 2.06–2.35 Å
W ×8 at 0.2472 0.0906 0.7599; neighbours 6 O at 1.79–2.18 Å
O ×8 at 0.6167 0.6799 0.5847; neighbours 1 W at 1.79 Å, 1 Cr at 1.96 Å, 1 Cu at 2.35 Å
O ×8 at 0.1345 0.0601 0.0845; neighbours 2 W at 1.94–2.18 Å, 1 Cr at 1.97 Å
O ×8 at 0.6253 0.8034 0.1122; neighbours 1 W at 1.80 Å, 1 Cr at 1.99 Å, 1 Cu at 2.18 Å
O ×8 at 0.3536 0.0463 0.4512; neighbours 2 W at 1.88–2.07 Å, 1 Cu at 2.06 Å
Volume 128.9 Å³ per formula unit, formation energy -2364 kJ/mol

Cu3YCr4O12
Space group Im-3 (No. 204), 40 atoms in the conventional cell
Cell: a = 7.229 Å
Y ×2 at 0.0000 0.0000 0.0000; neighbours 12 O at 2.51 Å
Cr ×8 at 0.2500 0.7500 0.7500; neighbours 6 O at 1.91 Å
Cu ×6 at 0.5000 0.0000 0.5000; neighbours 4 O at 1.94 Å
O ×24 at 0.0000 0.1775 0.2989; neighbours 2 Cr at 1.91 Å, 1 Cu at 1.94 Å, 1 Y at 2.51 Å
Volume 188.9 Å³ per formula unit, formation energy -3815 kJ/mol
Same arrangement of atoms: Cu3LaMn4O12, MgCu3V4O12, CaCu3Ge4O12, MgCo4Cu3O12